Relaxed crystal structures (computed, machine-learned potential, ±5 kJ/mol per atom)

ZrSn
Space group Pmmn (No. 59), 16 atoms in the conventional cell, origin choice 2
Cell: a = 5.225 Å, b = 12.485 Å, c = 5.535 Å
Zr ×2 at 0.7500 0.7500 0.3169; neighbours 6 Sn at 3.09–3.23 Å, 6 Zr at 3.19–3.23 Å
Zr ×4 at 0.7500 0.1208 0.8413; neighbours 7 Sn at 3.11–3.19 Å, 7 Zr at 3.19–4.36 Å
Zr ×2 at 0.7500 0.2500 0.3404; neighbours 6 Sn at 3.11–3.17 Å, 6 Zr at 3.20–3.23 Å
Sn ×4 at 0.7500 0.8716 0.8316; neighbours 5 Sn at 3.04–3.25 Å, 7 Zr at 3.09–3.23 Å
Sn ×4 at 0.7500 0.0012 0.3416; neighbours 6 Zr at 3.11–3.19 Å, 6 Sn at 3.15–3.25 Å
Volume 45.1 Å³ per formula unit, formation energy -52 kJ/mol

Zr4Sn3
Space group P6_3/m (No. 176), 14 atoms in the conventional cell
Cell: a = 8.290 Å, c = 5.241 Å
Zr ×6 at 0.7838 0.7623 0.2500; neighbours 5 Sn at 2.88–3.15 Å, 9 Zr at 3.18–4.30 Å
Zr ×2 at 0.3333 0.6667 0.7500; neighbours 9 Sn at 3.01–3.29 Å, 9 Zr at 3.18–4.30 Å
Sn ×6 at 0.0738 0.6223 0.2500; neighbours 8 Zr at 2.88–3.29 Å, 4 Sn at 3.16–3.45 Å
Volume 156.0 Å³ per formula unit, formation energy -290 kJ/mol

Sr
Space group I4/mmm (No. 139), 2 atoms in the conventional cell
Cell: a = 4.245 Å, c = 6.036 Å
Sr ×2 at 0.0000 0.0000 0.0000; neighbours 12 Sr at 4.24 Å
Volume 54.4 Å³ per formula unit, formation energy 0 kJ/mol
Same arrangement of atoms: Ga, Sc, Cs, K

Sr
Space group P6_3/mmc (No. 194), 4 atoms in the conventional cell
Cell: a = 4.255 Å, c = 13.962 Å
Sr ×2 at 0.0000 0.0000 0.0000; neighbours 12 Sr at 4.26 Å
Sr ×2 at 0.3333 0.6667 0.2500; neighbours 12 Sr at 4.26 Å
Volume 54.7 Å³ per formula unit, formation energy 0 kJ/mol
Same arrangement of atoms: Cu, Pr, Hg, Tc

Sr
Space group P6_3/mmc (No. 194), 2 atoms in the conventional cell
Cell: a = 4.255 Å, c = 7.010 Å
Sr ×2 at 0.3333 0.6667 0.2500; neighbours 12 Sr at 4.25–4.28 Å
Volume 55.0 Å³ per formula unit, formation energy 0 kJ/mol
Same arrangement of atoms: Er, Tl, Sc, Co

Sr
Space group Fm-3m (No. 225), 4 atoms in the conventional cell
Cell: a = 6.016 Å
Sr ×4 at 0.5000 0.5000 0.5000; neighbours 12 Sr at 4.25 Å
Volume 54.4 Å³ per formula unit, formation energy 0 kJ/mol
Same arrangement of atoms: Pb, Eu

Sr
Space group Im-3m (No. 229), 2 atoms in the conventional cell
Cell: a = 4.752 Å
Sr ×2 at 0.0000 0.0000 0.0000; neighbours 14 Sr at 4.12–4.75 Å
Volume 53.6 Å³ per formula unit, formation energy 1 kJ/mol
Same arrangement of atoms: Lu, La, W, Dy

Sr3Tb
Space group P6_3/mmc (No. 194), 8 atoms in the conventional cell
Cell: a = 8.138 Å, c = 6.581 Å
Sr ×6 at 0.3431 0.1715 0.7500; neighbours 8 Sr at 3.95–4.19 Å, 4 Tb at 4.00–4.07 Å
Tb ×2 at 0.6667 0.3333 0.2500; neighbours 12 Sr at 4.00–4.07 Å
Volume 188.7 Å³ per formula unit, formation energy 84 kJ/mol
Same arrangement of atoms: CaPr3, Cs3K, SmEr3, Cu3In